## Relaxed crystal structures (computed, ±0.03 eV/atom)

FeV2P3O12
Space group P-1 (No. 2), 36 atoms in the conventional cell
Cell: a = 8.362 Å, b = 8.387 Å, c = 8.423 Å, α = 60.64 °, β = 60.93 °, γ = 60.92 °
V ×2 at 0.3577 0.3607 0.3600; neighbours 6 O at 1.91–2.05 Å
V ×2 at 0.8558 0.8564 0.8564; neighbours 6 O at 1.84–1.99 Å
Fe ×1 at 0.0000 0.0000 0.0000; neighbours 6 O at 2.17–2.20 Å
Fe ×1 at 0.5000 0.5000 0.5000; neighbours 6 O at 2.12–2.15 Å
P ×2 at 0.0420 0.4579 0.7518; neighbours 4 O at 1.50–1.55 Å
P ×2 at 0.4570 0.7511 0.0413; neighbours 4 O at 1.49–1.55 Å
P ×2 at 0.7510 0.0411 0.4571; neighbours 4 O at 1.50–1.55 Å
O ×2 at 0.4927 0.6912 0.8838; neighbours 1 P at 1.49 Å, 1 V at 1.96 Å
O ×2 at 0.6895 0.8831 0.4909; neighbours 1 P at 1.50 Å, 1 V at 1.92 Å
O ×2 at 0.8852 0.4942 0.6867; neighbours 1 P at 1.50 Å, 1 V at 1.91 Å
O ×2 at 0.0598 0.2597 0.9155; neighbours 1 P at 1.55 Å, 1 V at 1.99 Å, 1 Fe at 2.17 Å
O ×2 at 0.9952 0.6179 0.8222; neighbours 1 P at 1.53 Å, 1 V at 1.85 Å
O ×2 at 0.2390 0.4487 0.5930; neighbours 1 P at 1.53 Å, 1 V at 2.05 Å, 1 Fe at 2.12 Å
O ×2 at 0.2582 0.9139 0.0639; neighbours 1 P at 1.55 Å, 1 V at 1.98 Å, 1 Fe at 2.17 Å
O ×2 at 0.4473 0.5896 0.2384; neighbours 1 P at 1.54 Å, 1 V at 2.01 Å, 1 Fe at 2.15 Å
O ×2 at 0.1797 0.0050 0.3821; neighbours 1 P at 1.53 Å, 1 V at 1.85 Å
O ×2 at 0.5906 0.2380 0.4471; neighbours 1 P at 1.53 Å, 1 V at 2.02 Å, 1 Fe at 2.15 Å
O ×2 at 0.0852 0.9382 0.7398; neighbours 1 P at 1.55 Å, 1 V at 1.98 Å, 1 Fe at 2.20 Å
O ×2 at 0.3825 0.1789 0.0015; neighbours 1 P at 1.54 Å, 1 V at 1.84 Å
Volume 212.8 Å³ per formula unit, formation energy -2.440 eV/atom

Fe5VP6O24
Space group R3 (No. 146), 108 atoms in the conventional cell
Cell: a = 8.512 Å, c = 20.167 Å
V ×3 at 0.3333 0.6667 0.8098; neighbours 6 O at 1.85–1.98 Å
Fe ×3 at 0.3333 0.6667 0.6664; neighbours 6 O at 2.13 Å
Fe ×3 at 0.3333 0.6667 0.3128; neighbours 6 O at 1.90–2.13 Å
Fe ×3 at 0.3333 0.6667 0.1655; neighbours 6 O at 2.05 Å
Fe ×3 at 0.3333 0.6667 0.5234; neighbours 6 O at 1.90–2.05 Å
Fe ×3 at 0.3333 0.6667 0.0205; neighbours 6 O at 1.89–2.09 Å
P ×9 at 0.0028 0.2965 0.2490; neighbours 4 O at 1.50–1.55 Å
P ×9 at 0.3708 0.3338 0.0851; neighbours 4 O at 1.50–1.56 Å
O ×9 at 0.1277 0.4800 0.9771; neighbours 1 P at 1.50 Å, 1 Fe at 1.89 Å
O ×9 at 0.8376 0.3204 0.2585; neighbours 1 P at 1.53 Å, 2 Fe at 2.05–2.13 Å
O ×9 at 0.3239 0.8519 0.8538; neighbours 1 P at 1.54 Å, 1 V at 1.85 Å
O ×9 at 0.1728 0.4847 0.2364; neighbours 1 P at 1.55 Å, 2 Fe at 2.05–2.13 Å
O ×9 at 0.4642 0.3237 0.1466; neighbours 1 P at 1.50 Å, 1 Fe at 1.90 Å
O ×9 at 0.1763 0.1683 0.0773; neighbours 1 P at 1.55 Å, 1 V at 1.98 Å, 1 Fe at 2.15 Å
O ×9 at 0.3490 0.5033 0.0943; neighbours 1 P at 1.56 Å, 2 Fe at 2.05–2.09 Å
O ×9 at 0.3301 0.4660 0.3557; neighbours 1 P at 1.51 Å, 1 Fe at 1.90 Å
Volume 421.8 Å³ per formula unit, formation energy -2.249 eV/atom
Same arrangement of atoms: Fe5SnP6O24, Ni5VP6O24, CoFe5P6O24, NiFe5P6O24

FeVP2O8
Space group R3 (No. 146), 108 atoms in the conventional cell
Cell: a = 8.498 Å, c = 20.387 Å
V ×3 at 0.6667 0.3333 0.6892; neighbours 6 O at 1.84–1.98 Å
V ×3 at 0.6667 0.3333 0.4738; neighbours 6 O at 1.93–2.03 Å
V ×3 at 0.6667 0.3333 0.9772; neighbours 6 O at 1.85–1.98 Å
Fe ×3 at 0.6667 0.3333 0.3325; neighbours 6 O at 2.12–2.14 Å
Fe ×3 at 0.6667 0.3333 0.1906; neighbours 6 O at 1.91–2.06 Å
Fe ×3 at 0.6667 0.3333 0.8334; neighbours 6 O at 2.17 Å
P ×9 at 0.2934 0.2923 0.7500; neighbours 4 O at 1.50–1.55 Å
P ×9 at 0.3340 0.9595 0.9168; neighbours 4 O at 1.50–1.55 Å
O ×9 at 0.4826 0.3432 0.0218; neighbours 1 P at 1.54 Å, 1 V at 1.85 Å
O ×9 at 0.3119 0.4799 0.7406; neighbours 1 P at 1.53 Å, 1 V at 2.03 Å, 1 Fe at 2.14 Å
O ×9 at 0.1968 0.1973 0.8117; neighbours 1 P at 1.50 Å, 1 Fe at 1.91 Å
O ×9 at 0.4863 0.3169 0.7547; neighbours 1 P at 1.55 Å, 1 V at 1.98 Å, 1 Fe at 2.17 Å
O ×9 at 0.3347 0.8631 0.8553; neighbours 1 P at 1.50 Å, 1 V at 1.93 Å
O ×9 at 0.1645 0.9767 0.9261; neighbours 1 P at 1.53 Å, 2 Fe at 2.06–2.12 Å
O ×9 at 0.5022 0.1530 0.9122; neighbours 1 P at 1.55 Å, 1 V at 1.98 Å, 1 Fe at 2.18 Å
O ×9 at 0.4725 0.1498 0.6452; neighbours 1 P at 1.54 Å, 1 V at 1.84 Å
Volume 141.7 Å³ per formula unit, formation energy -2.378 eV/atom
Same arrangement of atoms: NiMnP2O8, FeTiP2O8, CoVP2O8, NiTiP2O8

FeVP2O8
Space group P2_1/m (No. 11), 24 atoms in the conventional cell
Cell: a = 4.793 Å, b = 5.743 Å, c = 9.829 Å, β = 90.38 °
V ×2 at 0.9678 0.2500 0.7695; neighbours 6 O at 1.92–2.07 Å
Fe ×2 at 0.4562 0.7500 0.7282; neighbours 6 O at 1.90–2.11 Å
P ×2 at 0.9007 0.7500 0.9053; neighbours 4 O at 1.51–1.56 Å
P ×2 at 0.4004 0.2500 0.5918; neighbours 4 O at 1.50–1.57 Å
O ×2 at 0.1538 0.2500 0.9436; neighbours 1 P at 1.51 Å, 1 V at 1.92 Å
O ×2 at 0.2106 0.7500 0.8794; neighbours 1 P at 1.51 Å, 1 Fe at 1.90 Å
O ×4 at 0.7516 0.9570 0.8317; neighbours 1 P at 1.56 Å, 1 V at 2.07 Å, 1 Fe at 2.11 Å
O ×4 at 0.2502 0.0443 0.6668; neighbours 1 P at 1.57 Å, 1 Fe at 2.05 Å, 1 V at 2.07 Å
O ×2 at 0.7089 0.2500 0.6199; neighbours 1 P at 1.50 Å, 1 V at 1.92 Å
O ×2 at 0.6599 0.7500 0.5585; neighbours 1 P at 1.50 Å, 1 Fe at 1.94 Å
Volume 135.3 Å³ per formula unit, formation energy -2.388 eV/atom